Relaxed crystal structure (calculated, ±3 kJ/mol per atom)

CdMn9O10
Space group C2/m (No. 12), 40 atoms in the conventional cell
Cell: a = 5.451 Å, b = 15.739 Å, c = 5.452 Å, β = 109.51 °
Mn ×4 at 0.0000 0.2989 0.5000
Mn ×4 at 0.5000 0.1010 0.0000
Mn ×4 at 0.0000 0.1010 0.5000
Mn ×4 at 0.0000 0.2014 0.0000
Mn ×2 at 0.0000 0.0000 0.0000
Cd ×2 at 0.0000 0.5000 0.5000
O ×8 at 0.7557 0.1038 0.7557
O ×8 at 0.7513 0.3005 0.7487
O ×4 at 0.7582 0.0000 0.2418
Volume 220.4 Å³ per formula unit, formation energy -3790 kJ/mol